# Crystal structures (calculated, from a machine-learned potential, ±0.7 kcal/mol per atom)

ZnNiWP2O9
Space group P2_1/c (No. 14), 56 atoms in the conventional cell
Cell: a = 6.327 Å, b = 7.404 Å, c = 13.954 Å, β = 91.75 °
Zn ×4 at 0.2741 0.0497 0.6949; neighbours 5 O at 2.01–2.27 Å
Ni ×2 at 0.0000 0.0000 0.5000; neighbours 6 O at 2.02–2.11 Å
Ni ×2 at 0.5000 0.5000 0.0000; neighbours 6 O at 2.04 Å
P ×4 at 0.7595 0.6494 0.5740; neighbours 4 O at 1.50–1.55 Å
P ×4 at 0.2419 0.6309 0.8122; neighbours 4 O at 1.53–1.55 Å
W ×4 at 0.2793 0.6351 0.6180; neighbours 6 O at 1.90–2.15 Å
O ×4 at 0.5516 0.3649 0.1266; neighbours 1 P at 1.54 Å, 1 Ni at 2.05 Å, 1 Zn at 2.12 Å
O ×4 at 0.0326 0.6211 0.8646; neighbours 1 P at 1.53 Å, 1 Ni at 2.11 Å, 1 Zn at 2.15 Å
O ×4 at 0.7552 0.6584 0.0367; neighbours 1 P at 1.52 Å, 2 Ni at 2.02–2.05 Å
O ×4 at 0.2599 0.8728 0.5665; neighbours 1 W at 1.90 Å, 2 Ni at 2.04–2.09 Å, 1 Zn at 2.22 Å
O ×4 at 0.2400 0.7971 0.7441; neighbours 1 P at 1.55 Å, 1 Zn at 2.01 Å, 1 W at 2.15 Å
O ×4 at 0.9681 0.9067 0.1177; neighbours 1 P at 1.50 Å, 1 W at 1.99 Å
O ×4 at 0.3970 0.1270 0.8437; neighbours 1 P at 1.55 Å, 1 W at 2.10 Å, 1 Zn at 2.27 Å
O ×4 at 0.2624 0.0231 0.2380; neighbours 1 P at 1.55 Å, 1 W at 2.05 Å
O ×4 at 0.3035 0.0257 0.0096; neighbours 1 P at 1.53 Å, 1 W at 1.93 Å
Volume 163.3 Å³ per formula unit, formation energy -665 kcal/mol

Sm2Mn2O7
Space group Fd-3m (No. 227), 88 atoms in the conventional cell, origin choice 2
Cell: a = 10.011 Å
Sm ×16 at 0.2500 0.0000 0.7500; neighbours 8 O at 2.17–2.48 Å
Mn ×16 at 0.0000 0.0000 0.0000; neighbours 6 O at 1.93 Å
O ×48 at 0.0766 0.8750 0.8750; neighbours 2 Mn at 1.93 Å, 2 Sm at 2.48 Å
O ×8 at 0.8750 0.8750 0.3750; neighbours 4 Sm at 2.17 Å
Volume 125.4 Å³ per formula unit, formation energy -715 kcal/mol
Same arrangement of atoms: Ce2Ti2O7, Er2Ru2O7, La2Ce2O7, Pb2Dy2O7